K4GeO4 polymorphs (calculated, ±1.4 kcal/mol)

1) P-1, 162.2 Å³ per formula unit, energy above the lowest 0.0 kcal/mol; a = 6.282 Å, b = 6.382 Å, c = 9.252 Å, α = 72.6 °, β = 80.3 °, γ = 66.6 °
   K: 5 to 6 O at 2.56–3.49 Å
   Ge: 4 O at 1.76 Å
   O: 1 Ge at 1.76 Å, 5 to 6 K at 2.56–3.49 Å
2) P2_1/c, 163.7 Å³ per formula unit, energy above the lowest 0.3 kcal/mol; a = 10.370 Å, b = 6.514 Å, c = 10.435 Å, β = 111.8 °
   K: 5 to 6 O at 2.56–3.48 Å
   Ge: 4 O at 1.76–1.78 Å
   O: 1 Ge at 1.76–1.78 Å, 5 to 6 K at 2.56–3.48 Å

* * *

Relaxed crystal structures (±5 kJ/mol per atom)

KGeN
Space group R3m (No. 160), 9 atoms in the conventional cell
Cell: a = 3.145 Å, c = 17.343 Å
K ×3 at 0.0000 0.0000 0.8779; neighbours 3 N at 2.71 Å
Ge ×3 at 0.3333 0.6667 0.0459; neighbours 3 N at 2.03 Å
N ×3 at 0.6667 0.3333 0.9938; neighbours 3 Ge at 2.03 Å, 3 K at 2.71 Å
Volume 49.5 Å³ per formula unit, formation energy -19 kJ/mol

---

Li2TiVO4
Space group P-1 (No. 2), 24 atoms in the conventional cell
Cell: a = 5.159 Å, b = 5.795 Å, c = 7.645 Å, α = 78.82 °, β = 71.53 °, γ = 89.92 °
Li ×2 at 0.0060 0.9151 0.8330; neighbours 6 O at 2.02–2.19 Å
Li ×2 at 0.9994 0.7458 0.5040; neighbours 6 O at 2.08–2.17 Å
Li ×2 at 0.0052 0.4285 0.8304; neighbours 6 O at 2.01–2.22 Å
Ti ×2 at 0.5025 0.1858 0.8364; neighbours 6 O at 1.95–2.07 Å, 3 V at 2.72–2.85 Å
Ti ×1 at 0.5000 0.0000 0.5000; neighbours 6 O at 1.97–1.99 Å, 2 V at 2.90 Å
V ×2 at 0.5004 0.6522 0.8462; neighbours 6 O at 2.04–2.11 Å, 1 V at 2.65 Å, 2 Ti at 2.72–2.76 Å
V ×1 at 0.5000 0.5000 0.5000; neighbours 6 O at 2.05–2.07 Å, 4 Ti at 2.85–2.90 Å
O ×2 at 0.2420 0.3649 0.9964; neighbours 1 Ti at 1.96 Å, 3 Li at 2.01–2.09 Å, 2 V at 2.04 Å
O ×2 at 0.2742 0.8833 0.9985; neighbours 2 Ti at 1.95–2.06 Å, 1 V at 2.06 Å, 3 Li at 2.12–2.22 Å
O ×2 at 0.2554 0.5468 0.3283; neighbours 1 Ti at 1.95 Å, 2 V at 2.06–2.07 Å, 3 Li at 2.07–2.09 Å
O ×2 at 0.2781 0.0368 0.3306; neighbours 2 Ti at 1.97–2.07 Å, 1 V at 2.11 Å, 3 Li at 2.14–2.19 Å
O ×2 at 0.2691 0.7191 0.6623; neighbours 1 Ti at 1.97 Å, 2 V at 2.06–2.10 Å, 3 Li at 2.07–2.10 Å
O ×2 at 0.2710 0.2001 0.6647; neighbours 2 Ti at 1.99–2.03 Å, 1 V at 2.05 Å, 3 Li at 2.08–2.19 Å
Volume 70.7 Å³ per formula unit, formation energy -2095 kJ/mol

---

LiMnPO4
Space group Pna2_1 (No. 33), 28 atoms in the conventional cell
Cell: a = 11.320 Å, b = 6.041 Å, c = 5.021 Å
Li ×4 at 0.3242 0.0391 0.2463; neighbours 4 O at 1.90–2.01 Å
Mn ×4 at 0.4206 0.2901 0.7402; neighbours 4 O at 2.03–2.07 Å
P ×4 at 0.3284 0.5444 0.2517; neighbours 4 O at 1.53–1.55 Å
O ×4 at 0.4035 0.7500 0.1793; neighbours 1 P at 1.55 Å, 1 Li at 1.99 Å, 1 Mn at 2.03 Å
O ×4 at 0.3912 0.3350 0.1436; neighbours 1 P at 1.55 Å, 1 Li at 2.01 Å, 1 Mn at 2.07 Å
O ×4 at 0.2952 0.0625 0.6296; neighbours 1 P at 1.53 Å, 1 Li at 1.96 Å, 1 Mn at 2.05 Å
O ×4 at 0.3209 0.5266 0.5552; neighbours 1 P at 1.53 Å, 1 Li at 1.90 Å, 1 Mn at 2.04 Å
Volume 85.8 Å³ per formula unit, formation energy -1698 kJ/mol

* * *

Relaxed crystal structure (±0.05 eV per atom)

### LaAlGe
Space group I4_1md (No. 109), 12 atoms in the conventional cell
Cell: a = 4.330 Å, c = 14.729 Å
La ×4 at 0.0000 0.5000 0.0007; neighbours 6 Al at 3.27–3.30 Å, 6 Ge at 3.27–3.30 Å, 8 La at 4.27–4.33 Å
Al ×4 at 0.0000 0.5000 0.4172; neighbours 3 Ge at 2.46–2.49 Å, 6 La at 3.27–3.30 Å
Ge ×4 at 0.5000 0.0000 0.0839; neighbours 3 Al at 2.46–2.49 Å, 6 La at 3.27–3.30 Å
Volume 69.1 Å³ per formula unit, formation energy -2.42 eV per formula unit
Same arrangement of atoms: DyAlSi, LaNiSi, GdAlSi, CePtSi

* * *

Relaxed crystal structures

LaCoGe2
Space group Cmcm (No. 63), 16 atoms in the conventional cell
Cell: a = 4.296 Å, b = 16.787 Å, c = 4.228 Å
La ×4 at 0.0000 0.1085 0.7500; neighbours 10 Ge at 3.18–3.35 Å, 5 Co at 3.26–3.51 Å, 6 La at 4.21–4.30 Å
Co ×4 at 0.0000 0.3174 0.7500; neighbours 5 Ge at 2.31–2.43 Å, 5 La at 3.26–3.51 Å
Ge ×4 at 0.0000 0.4552 0.7500; neighbours 1 Co at 2.31 Å, 2 Ge at 2.60 Å, 6 La at 3.20–3.35 Å
Ge ×4 at 0.5000 0.2499 0.7500; neighbours 4 Co at 2.40–2.43 Å, 4 La at 3.18–3.20 Å
Volume 76.2 Å³ per formula unit, formation energy -2.98 eV per formula unit

---

CeSe2
Space group Cc (No. 9), 24 atoms in the conventional cell
Cell: a = 6.216 Å, b = 13.236 Å, c = 8.171 Å, β = 101.01 °
Ce ×4 at 0.5101 0.5439 0.0321; neighbours 7 Se at 2.88–3.25 Å
Ce ×4 at 0.4212 0.8377 0.2069; neighbours 8 Se at 2.98–3.23 Å
Se ×4 at 0.6119 0.6413 0.3525; neighbours 4 Ce at 2.88–3.17 Å
Se ×4 at 0.4032 0.6478 0.7127; neighbours 1 Se at 2.38 Å, 4 Ce at 2.91–3.23 Å
Se ×4 at 0.5301 0.9594 0.5241; neighbours 4 Ce at 2.97–3.25 Å
Se ×4 at 0.6277 0.7470 0.9221; neighbours 1 Se at 2.38 Å, 3 Ce at 2.97–3.11 Å
Volume 82.5 Å³ per formula unit, formation energy -4.96 eV per formula unit

---

Cs2KCoF6
Space group Fm-3m (No. 225), 40 atoms in the conventional cell
Cell: a = 8.805 Å
Cs ×8 at 0.7500 0.7500 0.2500; neighbours 12 F at 3.13 Å
K ×4 at 0.0000 0.5000 0.0000; neighbours 6 F at 2.56 Å
Co ×4 at 0.5000 0.5000 0.0000; neighbours 6 F at 1.85 Å
F ×24 at 0.0000 0.2098 0.0000; neighbours 1 Co at 1.85 Å, 1 K at 2.56 Å, 4 Cs at 3.13 Å
Volume 170.7 Å³ per formula unit, formation energy -27.51 eV per formula unit

---

NaSrGdMnO6
Space group P1 (No. 1), 10 atoms in the conventional cell
Cell: a = 5.537 Å, b = 5.566 Å, c = 5.586 Å, α = 117.58 °, β = 91.39 °, γ = 118.31 °
Na ×1 at 0.7521 0.5181 0.2961; neighbours 7 O at 2.35–2.96 Å
Sr ×1 at 0.2665 0.4951 0.7453; neighbours 10 O at 2.51–3.13 Å
Gd ×1 at 0.0056 0.0003 0.0153; neighbours 6 O at 2.21–2.27 Å
Mn ×1 at 0.5262 0.0014 0.4844; neighbours 6 O at 1.72–1.94 Å
O ×1 at 0.2998 0.9903 0.7387; neighbours 1 Mn at 1.92 Å, 1 Gd at 2.27 Å, 2 Sr at 2.69–2.89 Å, 2 Na at 2.88–2.96 Å
O ×1 at 0.6438 0.0103 0.1949; neighbours 1 Mn at 1.77 Å, 1 Gd at 2.27 Å, 1 Na at 2.36 Å, 1 Sr at 2.51 Å
O ×1 at 0.7318 0.4669 0.7095; neighbours 1 Mn at 1.92 Å, 1 Gd at 2.22 Å, 1 Na at 2.45 Å, 2 Sr at 2.66–2.89 Å
O ×1 at 0.3126 0.5313 0.2693; neighbours 1 Mn at 1.94 Å, 1 Gd at 2.21 Å, 1 Na at 2.47 Å, 2 Sr at 2.77–2.84 Å
O ×1 at 0.7811 0.0215 0.6890; neighbours 1 Mn at 1.72 Å, 1 Gd at 2.26 Å, 1 Na at 2.56 Å, 2 Sr at 2.60–3.13 Å
O ×1 at 0.1804 0.9649 0.3576; neighbours 1 Mn at 1.91 Å, 1 Gd at 2.25 Å, 1 Na at 2.35 Å, 1 Sr at 2.51 Å
Volume 127.6 Å³ per formula unit, formation energy -22.57 eV per formula unit

---

K5Co2YN12O24
Space group P-1 (No. 2), 88 atoms in the conventional cell
Cell: a = 10.345 Å, b = 10.387 Å, c = 11.319 Å, α = 90.30 °, β = 90.29 °, γ = 90.36 °
K ×1 at 0.0000 0.5000 0.5000; neighbours 10 O at 2.68–3.08 Å
K ×1 at 0.0000 0.0000 0.0000; neighbours 12 O at 2.70–3.34 Å
K ×2 at 0.7527 0.2488 0.2209; neighbours 6 O at 2.62–2.84 Å
K ×2 at 0.2475 0.2518 0.7637; neighbours 8 O at 2.59–3.28 Å
K ×1 at 0.5000 0.5000 0.0000; neighbours 12 O at 2.70–3.40 Å
K ×2 at 0.2517 0.7515 0.2170; neighbours 8 O at 2.74–3.23 Å
K ×1 at 0.5000 0.0000 0.5000; neighbours 10 O at 2.70–3.08 Å
Y ×2 at 0.7526 0.7491 0.6592; neighbours 8 O at 2.28–2.41 Å
Co ×1 at 0.5000 0.0000 0.0000; neighbours 4 N at 1.92–1.94 Å
Co ×1 at 0.0000 0.5000 0.0000; neighbours 4 N at 1.92–1.94 Å
Co ×1 at 0.5000 0.5000 0.5000; neighbours 6 N at 1.93–2.17 Å
Co ×1 at 0.0000 0.0000 0.5000; neighbours 6 N at 1.92–2.19 Å
N ×2 at 0.9739 0.1833 0.5005; neighbours 2 O at 1.22–1.26 Å, 1 Co at 1.92 Å
N ×2 at 0.3184 0.9830 0.9664; neighbours 2 O at 1.24 Å, 1 Co at 1.92 Å
N ×2 at 0.1812 0.5189 0.9686; neighbours 2 O at 1.24 Å, 1 Co at 1.92 Å
N ×2 at 0.0610 0.4734 0.1949; neighbours 2 O at 1.23–1.27 Å
N ×2 at 0.4944 0.1865 0.9951; neighbours 2 O at 1.24 Å, 1 Co at 1.94 Å
N ×2 at 0.5495 0.5048 0.6868; neighbours 2 O at 1.23–1.27 Å, 1 Co at 2.17 Å
N ×2 at 0.3168 0.4829 0.5443; neighbours 2 O at 1.22–1.27 Å, 1 Co at 1.97 Å
N ×2 at 0.0472 0.0031 0.3119; neighbours 2 O at 1.23–1.27 Å, 1 Co at 2.19 Å
N ×2 at 0.4767 0.6839 0.5000; neighbours 2 O at 1.22–1.26 Å, 1 Co at 1.93 Å
N ×2 at 0.4338 0.0331 0.1936; neighbours 2 O at 1.23–1.27 Å
N ×2 at 0.0101 0.3132 0.9979; neighbours 2 O at 1.24 Å, 1 Co at 1.94 Å
N ×2 at 0.1829 0.0192 0.5438; neighbours 2 O at 1.22–1.27 Å, 1 Co at 1.96 Å
O ×2 at 0.9370 0.4401 0.7304; neighbours 1 N at 1.23 Å, 2 K at 2.76–2.85 Å
O ×2 at 0.5043 0.5739 0.2490; neighbours 1 N at 1.23 Å, 3 K at 2.92–3.23 Å
O ×2 at 0.9323 0.2498 0.0582; neighbours 1 N at 1.24 Å, 2 K at 2.62–2.77 Å
O ×2 at 0.7654 0.0556 0.3882; neighbours 1 N at 1.22 Å, 2 K at 2.77–3.08 Å
O ×2 at 0.3936 0.7352 0.4396; neighbours 1 N at 1.22 Å, 2 K at 2.92–3.03 Å
O ×2 at 0.7517 0.0614 0.9549; neighbours 1 N at 1.24 Å, 2 K at 2.70–2.76 Å
O ×2 at 0.9622 0.7446 0.5677; neighbours 1 N at 1.26 Å, 1 Y at 2.41 Å, 1 K at 2.68 Å
O ×2 at 0.3818 0.1398 0.2189; neighbours 1 N at 1.27 Å, 1 Y at 2.28 Å
O ×2 at 0.5672 0.2498 0.0615; neighbours 1 N at 1.24 Å, 2 K at 2.63–2.79 Å
O ×2 at 0.9047 0.7463 0.0556; neighbours 1 N at 1.24 Å, 2 K at 2.59–2.88 Å
O ×2 at 0.2664 0.5597 0.6114; neighbours 1 N at 1.22 Å, 2 K at 2.75–3.08 Å
O ×2 at 0.4183 0.2464 0.9316; neighbours 1 N at 1.24 Å, 2 K at 2.59–2.86 Å
O ×2 at 0.6363 0.5741 0.7356; neighbours 1 N at 1.27 Å, 1 Y at 2.34 Å, 1 K at 3.40 Å
O ×2 at 0.4589 0.2445 0.4305; neighbours 1 N at 1.26 Å, 1 Y at 2.41 Å, 1 K at 2.70 Å
O ×2 at 0.7302 0.9944 0.1318; neighbours 1 N at 1.24 Å, 3 K at 2.83–3.17 Å
O ×2 at 0.1094 0.3670 0.2265; neighbours 1 N at 1.27 Å, 1 Y at 2.28 Å
O ×2 at 0.7557 0.6080 0.4937; neighbours 1 N at 1.27 Å, 1 Y at 2.37 Å, 2 K at 2.77–3.26 Å
O ×2 at 0.4304 0.9500 0.2709; neighbours 1 N at 1.23 Å, 2 K at 2.73–2.82 Å
O ×2 at 0.7453 0.8909 0.4957; neighbours 1 N at 1.27 Å, 1 Y at 2.37 Å, 2 K at 2.79–3.28 Å
O ×2 at 0.8895 0.2337 0.5595; neighbours 1 N at 1.22 Å, 2 K at 2.93–3.07 Å
O ×2 at 0.1297 0.0754 0.2622; neighbours 1 N at 1.27 Å, 1 Y at 2.35 Å, 1 K at 3.34 Å
O ×2 at 0.7700 0.5025 0.1299; neighbours 1 N at 1.25 Å, 3 K at 2.82–3.15 Å
O ×2 at 0.2520 0.5610 0.0487; neighbours 1 N at 1.24 Å, 2 K at 2.70–2.74 Å
O ×2 at 0.0040 0.0793 0.7514; neighbours 1 N at 1.23 Å, 3 K at 2.94–3.21 Å
Volume 608.1 Å³ per formula unit, formation energy -36.65 eV per formula unit

---

Bi2Br2O
Space group I-4m2 (No. 119), 10 atoms in the conventional cell
Cell: a = 3.682 Å, c = 20.100 Å
Bi ×4 at 0.5000 0.0000 0.5742; neighbours 2 O at 2.37 Å, 2 Br at 2.84 Å
Br ×4 at 0.0000 0.0000 0.8179; neighbours 2 Bi at 2.84 Å
O ×2 at 0.5000 0.5000 0.5000; neighbours 4 Bi at 2.37 Å
Volume 136.2 Å³ per formula unit, formation energy -2.90 eV per formula unit

* * *

Relaxed crystal structure (±0.05 eV/atom)

LaGe2
Space group I4_1/amd (No. 141), 12 atoms in the conventional cell, origin choice 2
Cell: a = 4.223 Å, c = 15.701 Å
La ×4 at 0.5000 0.2500 0.1250; neighbours 12 Ge at 3.25–3.38 Å, 8 La at 4.22–4.46 Å
Ge ×8 at 0.0000 0.7500 0.0435; neighbours 3 Ge at 2.51–2.56 Å, 6 La at 3.25–3.38 Å
Volume 70.0 Å³ per formula unit, formation energy -0.719 eV/atom

* * *

La2Ge2O7 polymorphs (±7 kJ/mol)

a) P-1, 156.7 Å³ per formula unit, energy above the lowest 2.8 kJ/mol
   La: 8 O at 2.33–3.20 Å
   Ge: 4 O at 1.71–1.83 Å
   O: 1 to 2 Ge at 1.71–1.83 Å, 1 to 3 La at 2.33–3.20 Å

b) P1, 154.9 Å³ per formula unit, energy above the lowest 0.0 kJ/mol
   La: 8 to 9 O at 2.34–3.33 Å
   Ge: 4 O at 1.70–1.81 Å
   O: 1 to 2 Ge at 1.70–1.81 Å, 1 to 3 La at 2.34–3.33 Å